## Relaxed crystal structures (computed, machine-learned potential, ±0.03 eV per atom)

Cu2La2O5
Space group Ima2 (No. 46), 36 atoms in the conventional cell
Cell: a = 16.564 Å, b = 5.334 Å, c = 5.306 Å
La ×8 at 0.8892 0.4965 0.5148; neighbours 9 O at 2.37–2.83 Å
Cu ×4 at 0.5000 0.0000 0.5129; neighbours 6 O at 1.88–2.32 Å
Cu ×4 at 0.7500 0.5394 0.9696; neighbours 4 O at 1.87–2.21 Å
O ×8 at 0.5042 0.7483 0.7612; neighbours 2 Cu at 1.88 Å, 4 La at 2.57–2.68 Å
O ×8 at 0.8603 0.4797 0.0206; neighbours 2 Cu at 1.87–2.32 Å, 4 La at 2.59–2.83 Å
O ×4 at 0.7500 0.5633 0.5884; neighbours 2 Cu at 2.03–2.21 Å, 2 La at 2.37 Å
Volume 117.2 Å³ per formula unit, formation energy -21.46 eV per formula unit

Cu10La12O31
Space group P1 (No. 1), 53 atoms in the conventional cell
Cell: a = 6.604 Å, b = 6.617 Å, c = 19.827 Å, α = 94.17 °, β = 93.10 °, γ = 119.28 °
La ×1 at 0.9429 0.9400 0.8650; neighbours 8 O at 2.44–2.65 Å
La ×1 at 0.8450 0.8390 0.5761; neighbours 9 O at 2.33–3.15 Å
La ×1 at 0.1527 0.1717 0.4094; neighbours 9 O at 2.28–3.18 Å
La ×1 at 0.0543 0.0615 0.1332; neighbours 8 O at 2.44–2.63 Å
La ×1 at 0.6181 0.2782 0.8719; neighbours 6 O at 2.40–2.47 Å
La ×1 at 0.8124 0.4993 0.3836; neighbours 7 O at 2.37–3.03 Å
La ×1 at 0.5193 0.2013 0.6471; neighbours 6 O at 2.36–2.56 Å
La ×1 at 0.7186 0.3882 0.1330; neighbours 6 O at 2.40–2.50 Å
La ×1 at 0.3892 0.7233 0.1325; neighbours 8 O at 2.45–2.62 Å
La ×1 at 0.1866 0.4925 0.5790; neighbours 9 O at 2.32–3.22 Å
La ×1 at 0.4842 0.7989 0.4187; neighbours 9 O at 2.30–3.09 Å
La ×1 at 0.2815 0.6056 0.8651; neighbours 8 O at 2.43–2.64 Å
Cu ×1 at 0.5627 0.7477 0.7314; neighbours 4 O at 1.81–1.99 Å
Cu ×1 at 0.7721 0.9336 0.2659; neighbours 4 O at 1.79–1.89 Å
Cu ×1 at 0.6669 0.8347 0.9996; neighbours 4 O at 1.93–1.95 Å
Cu ×1 at 0.0749 0.2155 0.7334; neighbours 4 O at 1.79–1.90 Å
Cu ×1 at 0.1693 0.3328 0.9994; neighbours 4 O at 1.93–1.95 Å
Cu ×1 at 0.2579 0.4463 0.2659; neighbours 4 O at 1.83–1.99 Å
Cu ×1 at 0.5906 0.2729 0.5103; neighbours 4 O at 1.79–1.93 Å
Cu ×1 at 0.1651 0.8314 0.9994; neighbours 4 O at 1.84 Å
Cu ×1 at 0.0509 0.7023 0.7319; neighbours 4 O at 1.81–1.90 Å
Cu ×1 at 0.2798 0.9488 0.2662; neighbours 4 O at 1.81–1.90 Å
O ×1 at 0.5106 0.4962 0.4935; neighbours 1 Cu at 1.84 Å, 5 La at 2.62–3.03 Å
O ×1 at 0.0052 0.9949 0.9996; neighbours 3 Cu at 1.84–1.95 Å, 2 La at 2.63–2.65 Å
O ×1 at 0.8833 0.1799 0.6607; neighbours 1 Cu at 1.79 Å, 3 La at 2.48–2.78 Å
O ×1 at 0.1081 0.4981 0.4562; neighbours 4 La at 2.37–2.50 Å
O ×1 at 0.9704 0.2967 0.9191; neighbours 1 Cu at 1.93 Å, 3 La at 2.40–2.45 Å
O ×1 at 0.5903 0.9331 0.8129; neighbours 1 Cu at 1.90 Å, 3 La at 2.41–2.48 Å
O ×1 at 0.9086 0.8913 0.7364; neighbours 3 Cu at 1.88–1.99 Å, 2 La at 2.53–3.15 Å
O ×1 at 0.0998 0.1010 0.2655; neighbours 3 Cu at 1.89–1.99 Å, 2 La at 2.60–2.83 Å
O ×1 at 0.5339 0.5790 0.6518; neighbours 1 Cu at 1.81 Å, 3 La at 2.43–2.59 Å
O ×1 at 0.7434 0.7418 0.1868; neighbours 1 Cu at 1.88 Å, 3 La at 2.43–2.48 Å
O ×1 at 0.8639 0.8475 0.4473; neighbours 4 La at 2.28–2.57 Å
O ×1 at 0.6342 0.6319 0.9197; neighbours 1 Cu at 1.93 Å, 3 La at 2.41–2.45 Å
O ×1 at 0.1926 0.8281 0.6583; neighbours 1 Cu at 1.81 Å, 3 La at 2.39–2.78 Å
O ×1 at 0.5723 0.9947 0.5409; neighbours 1 Cu at 1.93 Å, 4 La at 2.56–3.22 Å
O ×1 at 0.6995 0.0387 0.0789; neighbours 1 Cu at 1.93 Å, 3 La at 2.42–2.46 Å
O ×1 at 0.8005 0.1251 0.3391; neighbours 1 Cu at 1.79 Å, 3 La at 2.52–2.82 Å
O ×1 at 0.2770 0.2509 0.8098; neighbours 1 Cu at 1.89 Å, 3 La at 2.43–2.54 Å
O ×1 at 0.4504 0.4771 0.3405; neighbours 1 Cu at 1.83 Å, 3 La at 2.43–2.57 Å
O ×1 at 0.2139 0.1553 0.5688; neighbours 4 La at 2.32–3.18 Å
O ×1 at 0.3710 0.3690 0.0787; neighbours 1 Cu at 1.93 Å, 3 La at 2.42–2.47 Å
O ×1 at 0.3281 0.6707 0.9992; neighbours 3 Cu at 1.85–1.95 Å, 2 La at 2.62–2.64 Å
O ×1 at 0.2217 0.5448 0.7365; neighbours 3 Cu at 1.88–1.99 Å, 2 La at 2.53–3.10 Å
O ×1 at 0.4429 0.7837 0.2622; neighbours 3 Cu at 1.87–1.96 Å, 2 La at 2.55–3.09 Å
O ×1 at 0.0684 0.4140 0.1854; neighbours 1 Cu at 1.91 Å, 3 La at 2.40–2.47 Å
O ×1 at 0.4974 0.1530 0.4231; neighbours 1 Cu at 1.79 Å, 3 La at 2.30–2.44 Å
O ×1 at 0.4114 0.0858 0.1882; neighbours 1 Cu at 1.88 Å, 3 La at 2.43–2.50 Å
O ×1 at 0.2959 0.9593 0.9220; neighbours 1 Cu at 1.85 Å, 3 La at 2.47 Å
O ×1 at 0.9100 0.5718 0.8094; neighbours 1 Cu at 1.88 Å, 3 La at 2.44–2.53 Å
O ×1 at 0.1322 0.7919 0.3353; neighbours 1 Cu at 1.81 Å, 3 La at 2.37–2.76 Å
O ×1 at 0.8050 0.4588 0.5800; neighbours 1 Cu at 1.81 Å, 3 La at 2.38–2.42 Å
O ×1 at 0.0321 0.7015 0.0761; neighbours 1 Cu at 1.85 Å, 3 La at 2.49 Å
Volume 749.7 Å³ per formula unit, formation energy -125.89 eV per formula unit

Cu2La2O5
Space group P4_2/m (No. 84), 18 atoms in the conventional cell
Cell: a = 6.602 Å, c = 5.542 Å
La ×4 at 0.2315 0.6070 0.5000; neighbours 8 O at 2.36–2.67 Å
Cu ×4 at 0.0875 0.8148 0.0000; neighbours 4 O at 1.97 Å
O ×8 at 0.0945 0.2859 0.2580; neighbours 2 Cu at 1.97 Å, 3 La at 2.46–2.67 Å
O ×2 at 0.5000 0.5000 0.7500; neighbours 4 La at 2.36 Å
Volume 120.8 Å³ per formula unit, formation energy -21.78 eV per formula unit

CuLa4O8
Space group Cmmm (No. 65), 26 atoms in the conventional cell
Cell: a = 5.244 Å, b = 12.927 Å, c = 5.246 Å
La ×4 at 0.0000 0.6336 0.5000; neighbours 9 O at 2.52–2.71 Å
La ×4 at 0.5000 0.6352 0.0000; neighbours 9 O at 2.32–2.70 Å
Cu ×2 at 0.5000 0.5000 0.5000; neighbours 6 O at 1.82–2.21 Å
O ×4 at 0.5000 0.6709 0.5000; neighbours 1 Cu at 2.21 Å, 5 La at 2.53–2.67 Å
O ×8 at 0.2519 0.5000 0.2580; neighbours 1 Cu at 1.82 Å, 4 La at 2.52–2.56 Å
O ×4 at 0.0000 0.6855 0.0000; neighbours 5 La at 2.32–2.71 Å
Volume 177.8 Å³ per formula unit, formation energy -38.07 eV per formula unit

Cu6La12O25
Space group C2 (No. 5), 86 atoms in the conventional cell
Cell: a = 11.936 Å, b = 13.143 Å, c = 7.565 Å, β = 108.44 °
La ×4 at 0.1634 0.1927 0.0815; neighbours 9 O at 2.37–2.79 Å
La ×4 at 0.0016 0.9717 0.7476; neighbours 9 O at 2.38–2.76 Å
La ×4 at 0.9983 0.6884 0.7522; neighbours 10 O at 2.31–3.19 Å
La ×4 at 0.1614 0.1945 0.5805; neighbours 9 O at 2.36–2.73 Å
La ×4 at 0.8348 0.4738 0.9158; neighbours 9 O at 2.38–2.79 Å
La ×4 at 0.1672 0.4807 0.5873; neighbours 10 O at 2.36–3.08 Å
Cu ×4 at 0.1667 0.8326 0.0836; neighbours 6 O at 1.89–2.36 Å
Cu ×4 at 0.0002 0.3388 0.7508; neighbours 6 O at 1.88–2.45 Å
Cu ×4 at 0.1679 0.8306 0.5834; neighbours 6 O at 1.88–2.38 Å
O ×2 at 0.0000 0.8363 0.0000; neighbours 2 Cu at 1.89 Å, 4 La at 2.62–2.70 Å
O ×4 at 0.8267 0.6551 0.9055; neighbours 1 Cu at 2.33 Å, 5 La at 2.38–2.80 Å
O ×4 at 0.3373 0.5123 0.9259; neighbours 1 Cu at 2.36 Å, 5 La at 2.37–2.76 Å
O ×4 at 0.1661 0.8265 0.8325; neighbours 2 Cu at 1.89 Å, 4 La at 2.61–2.72 Å
O ×2 at 0.0000 0.8221 0.5000; neighbours 2 Cu at 1.90 Å, 4 La at 2.60–2.71 Å
O ×2 at 0.0000 0.3202 0.0000; neighbours 2 Cu at 1.90 Å, 4 La at 2.50–2.75 Å
O ×4 at 0.8356 0.8322 0.6675; neighbours 2 Cu at 1.88 Å, 4 La at 2.63–2.73 Å
O ×4 at 0.1665 0.3379 0.8314; neighbours 2 Cu at 1.88 Å, 4 La at 2.62–2.70 Å
O ×4 at 0.7809 0.6548 0.3933; neighbours 5 La at 2.36–3.19 Å, 1 Cu at 2.38 Å
O ×4 at 0.0014 0.1527 0.7456; neighbours 5 La at 2.38–2.74 Å, 1 Cu at 2.45 Å
O ×4 at 0.0044 0.5099 0.8098; neighbours 1 Cu at 2.29 Å, 5 La at 2.38–3.08 Å
O ×4 at 0.6551 0.5115 0.5831; neighbours 1 Cu at 2.38 Å, 5 La at 2.41–2.84 Å
O ×4 at 0.8347 0.3466 0.6630; neighbours 2 Cu at 1.88–1.90 Å, 4 La at 2.54–2.79 Å
O ×2 at 0.0000 0.5896 0.5000; neighbours 4 La at 2.31–2.37 Å
O ×2 at 0.0000 0.3436 0.5000; neighbours 2 Cu at 1.90 Å, 4 La at 2.61–2.68 Å
Volume 562.9 Å³ per formula unit, formation energy -121.22 eV per formula unit

CuLa2RhO6
Space group P-1 (No. 2), 20 atoms in the conventional cell
Cell: a = 5.566 Å, b = 5.752 Å, c = 7.665 Å, α = 89.71 °, β = 89.87 °, γ = 86.91 °
La ×2 at 0.5141 0.9446 0.2497; neighbours 10 O at 2.39–3.35 Å
La ×2 at 0.9917 0.4399 0.2500; neighbours 10 O at 2.41–3.40 Å
Cu ×1 at 0.0000 0.0000 0.5000; neighbours 6 O at 1.96–2.24 Å
Cu ×1 at 0.5000 0.5000 0.0000; neighbours 6 O at 1.96–2.26 Å
Rh ×1 at 0.0000 0.0000 0.0000; neighbours 6 O at 1.97–2.02 Å
Rh ×1 at 0.5000 0.5000 0.5000; neighbours 6 O at 1.98–2.02 Å
O ×2 at 0.2981 0.7949 0.5463; neighbours 1 Cu at 2.01 Å, 1 Rh at 2.02 Å, 3 La at 2.45–2.73 Å
O ×2 at 0.1840 0.2778 0.9549; neighbours 1 Rh at 1.97 Å, 1 Cu at 2.26 Å, 3 La at 2.42–2.65 Å
O ×2 at 0.6992 0.2039 0.0457; neighbours 1 Cu at 2.01 Å, 1 Rh at 2.02 Å, 3 La at 2.42–2.72 Å
O ×2 at 0.7808 0.6891 0.4578; neighbours 1 Rh at 1.98 Å, 1 Cu at 2.24 Å, 3 La at 2.41–2.66 Å
O ×2 at 0.4126 0.5244 0.2473; neighbours 1 Cu at 1.96 Å, 1 Rh at 2.00 Å, 4 La at 2.42–3.35 Å
O ×2 at 0.0873 0.0187 0.2522; neighbours 1 Cu at 1.96 Å, 1 Rh at 2.00 Å, 4 La at 2.39–3.40 Å
Volume 122.5 Å³ per formula unit, formation energy -23.14 eV per formula unit